# Crystal structures (calculated, machine-learned potential, ±0.05 eV/atom)

### Mg14MoMn
Space group P-6m2 (No. 187), 16 atoms in the conventional cell
Cell: a = 6.245 Å, c = 9.960 Å
Mg ×3 at 0.6693 0.8347 0.0000
Mg ×3 at 0.6671 0.8335 0.5000
Mg ×6 at 0.8261 0.1739 0.2563
Mg ×2 at 0.3333 0.6667 0.2482
Mn ×1 at 0.6667 0.3333 0.0000
Mo ×1 at 0.6667 0.3333 0.5000
Volume 336.4 Å³ per formula unit, formation energy 0.137 eV/atom
Same arrangement of atoms: Mg14CuAl, LiMg14La, Mg14LaGa, Mg14VBi

### Mg6MoMn
Space group Amm2 (No. 38), 16 atoms in the conventional cell
Cell: a = 4.878 Å, b = 6.002 Å, c = 10.741 Å
Mg ×4 at 0.0000 0.2502 0.4209
Mg ×4 at 0.5000 0.7403 0.0868
Mg ×2 at 0.5000 0.0000 0.3226
Mg ×2 at 0.5000 0.5000 0.3221
Mn ×2 at 0.0000 0.0000 0.1666
Mo ×2 at 0.0000 0.5000 0.1727
Volume 157.3 Å³ per formula unit, formation energy 0.261 eV/atom

### Mg14MoMn
Space group Amm2 (No. 38), 32 atoms in the conventional cell
Cell: a = 10.016 Å, b = 6.197 Å, c = 10.864 Å
Mg ×2 at 0.0000 0.5000 0.6651
Mg ×2 at 0.0000 0.0000 0.6664
Mg ×4 at 0.5000 0.7499 0.4162
Mg ×4 at 0.0000 0.7487 0.4177
Mg ×8 at 0.2650 0.7551 0.5865
Mg ×4 at 0.2527 0.0000 0.3295
Mg ×4 at 0.2594 0.5000 0.3271
Mn ×2 at 0.5000 0.5000 0.6682
Mo ×2 at 0.5000 0.0000 0.6704
Volume 337.1 Å³ per formula unit, formation energy 0.129 eV/atom

### MgMn2Mo2O8
Space group P1 (No. 1), 13 atoms in the conventional cell
Cell: a = 5.148 Å, b = 5.227 Å, c = 5.979 Å, α = 77.77 °, β = 86.13 °, γ = 80.53 °
Mg ×1 at 0.9160 0.8263 0.8274
Mn ×1 at 0.8001 0.0457 0.2393
Mn ×1 at 0.2861 0.0922 0.9548
Mo ×1 at 0.2835 0.5136 0.3626
Mo ×1 at 0.6960 0.4692 0.6038
O ×1 at 0.5538 0.7382 0.3222
O ×1 at 0.9394 0.3033 0.4037
O ×1 at 0.4239 0.2501 0.6440
O ×1 at 0.0324 0.6849 0.5582
O ×1 at 0.5884 0.6966 0.7898
O ×1 at 0.8763 0.1963 0.8691
O ×1 at 0.4118 0.2841 0.1815
O ×1 at 0.1048 0.7744 0.1082
Volume 155.0 Å³ per formula unit, formation energy -2.096 eV/atom

### MgMnMoS4
Space group Imm2 (No. 44), 28 atoms in the conventional cell
Cell: a = 6.861 Å, b = 7.297 Å, c = 10.824 Å
Mg ×2 at 0.5000 0.5000 0.3973
Mg ×2 at 0.5000 0.0000 0.6354
Mn ×4 at 0.0000 0.7587 0.4859
Mo ×4 at 0.2957 0.0000 0.2521
S ×4 at 0.2236 0.5000 0.5277
S ×4 at 0.0000 0.2173 0.2527
S ×4 at 0.2510 0.0000 0.4754
S ×4 at 0.0000 0.7606 0.7400
Volume 135.5 Å³ per formula unit, formation energy -0.976 eV/atom

### Mg5MnN4
Space group Pmmn (No. 59), 20 atoms in the conventional cell, origin choice 2
Cell: a = 6.723 Å, b = 7.178 Å, c = 5.133 Å
Mg ×8 at 0.5006 0.5533 0.7499
Mg ×2 at 0.7500 0.7500 0.2728
Mn ×2 at 0.2500 0.7500 0.2818
N ×4 at 0.9991 0.7500 0.0439
N ×4 at 0.7500 0.5049 0.4958
Volume 123.8 Å³ per formula unit, formation energy -0.691 eV/atom

### Mg4MnN4
Space group P-1 (No. 2), 18 atoms in the conventional cell
Cell: a = 5.277 Å, b = 5.327 Å, c = 8.190 Å, α = 72.55 °, β = 83.78 °, γ = 69.69 °
Mg ×2 at 0.2782 0.1633 0.2086
Mg ×2 at 0.2510 0.7478 0.0029
Mg ×2 at 0.2594 0.9426 0.5803
Mg ×2 at 0.7395 0.4773 0.5846
Mn ×2 at 0.2674 0.3909 0.7717
N ×2 at 0.0098 0.6935 0.6090
N ×2 at 0.1719 0.1767 0.9709
N ×2 at 0.4867 0.5874 0.8025
N ×2 at 0.5133 0.8010 0.3804
Volume 103.0 Å³ per formula unit, formation energy -0.662 eV/atom

### MgMn2N2
Space group Imm2 (No. 44), 10 atoms in the conventional cell
Cell: a = 2.960 Å, b = 4.177 Å, c = 9.079 Å
Mg ×2 at 0.5000 0.5000 0.4796
Mn ×2 at 0.0000 0.0000 0.2984
Mn ×2 at 0.5000 0.5000 0.1268
N ×2 at 0.5000 0.0000 0.1476
N ×2 at 0.5000 0.0000 0.4478
Volume 56.1 Å³ per formula unit, formation energy -0.495 eV/atom

* * *

# Crystal structures (±5 kJ/mol per atom)

### Mg3MnTe4
Space group P-4m2 (No. 115), 8 atoms in the conventional cell
Cell: a = 4.529 Å, c = 12.728 Å
Mg ×2 at 0.0000 0.0000 0.7514
Mg ×1 at 0.5000 0.5000 0.5000
Mn ×1 at 0.5000 0.5000 0.0000
Te ×2 at 0.0000 0.5000 0.3742
Te ×2 at 0.5000 0.0000 0.1227
Volume 261.1 Å³ per formula unit, formation energy -735 kJ/mol

---

### MgMnTe2
Space group P-4m2 (No. 115), 4 atoms in the conventional cell
Cell: a = 4.516 Å, c = 6.357 Å
Mg ×1 at 0.0000 0.0000 0.0000
Mn ×1 at 0.5000 0.5000 0.5000
Te ×2 at 0.0000 0.5000 0.2530
Volume 129.6 Å³ per formula unit, formation energy -320 kJ/mol

---

### MgMnTe4
Space group P2_1/c (No. 14), 12 atoms in the conventional cell
Cell: a = 6.975 Å, b = 6.970 Å, c = 6.969 Å, β = 90.03 °
Mg ×2 at 0.0000 0.5000 0.0000
Mn ×2 at 0.5000 0.5000 0.5000
Te ×4 at 0.6118 0.8852 0.3852
Te ×4 at 0.8844 0.1128 0.8872
Volume 169.4 Å³ per formula unit, formation energy -350 kJ/mol

---

### MgMn3Te4
Space group P-4m2 (No. 115), 8 atoms in the conventional cell
Cell: a = 4.501 Å, c = 12.678 Å
Mg ×1 at 0.0000 0.0000 0.0000
Mn ×2 at 0.5000 0.5000 0.7483
Mn ×1 at 0.0000 0.0000 0.5000
Te ×2 at 0.0000 0.5000 0.6241
Te ×2 at 0.0000 0.5000 0.1274
Volume 256.8 Å³ per formula unit, formation energy -544 kJ/mol

---

### Mg14TiMn
Space group Amm2 (No. 38), 32 atoms in the conventional cell
Cell: a = 10.095 Å, b = 6.260 Å, c = 10.965 Å
Mg ×2 at 0.0000 0.5000 0.6665
Mg ×2 at 0.0000 0.0000 0.6664
Mg ×4 at 0.5000 0.7471 0.4180
Mg ×4 at 0.0000 0.7506 0.4173
Mg ×8 at 0.2593 0.7520 0.5854
Mg ×4 at 0.2571 0.0000 0.3297
Mg ×4 at 0.2534 0.5000 0.3298
Ti ×2 at 0.5000 0.0000 0.6700
Mn ×2 at 0.5000 0.5000 0.6653
Volume 346.4 Å³ per formula unit, formation energy 101 kJ/mol

---

### Mg6TiMn
Space group Amm2 (No. 38), 16 atoms in the conventional cell
Cell: a = 4.948 Å, b = 6.159 Å, c = 10.880 Å
Mg ×4 at 0.0000 0.2511 0.4192
Mg ×4 at 0.5000 0.7476 0.0868
Mg ×2 at 0.5000 0.0000 0.3248
Mg ×2 at 0.5000 0.5000 0.3283
Ti ×2 at 0.0000 0.5000 0.1707
Mn ×2 at 0.0000 0.0000 0.1647
Volume 165.8 Å³ per formula unit, formation energy 109 kJ/mol

---

### Mg6VMn
Space group Amm2 (No. 38), 16 atoms in the conventional cell
Cell: a = 4.875 Å, b = 6.095 Å, c = 10.867 Å
Mg ×4 at 0.5000 0.2587 0.0822
Mg ×2 at 0.5000 0.0000 0.3304
Mg ×4 at 0.0000 0.7436 0.4194
Mg ×2 at 0.0000 0.0000 0.1683
Mn ×2 at 0.5000 0.5000 0.3148
V ×2 at 0.0000 0.5000 0.1832
Volume 161.4 Å³ per formula unit, formation energy 138 kJ/mol

---

### Mg6VMn
Space group Amm2 (No. 38), 16 atoms in the conventional cell
Cell: a = 4.945 Å, b = 6.056 Å, c = 10.826 Å
Mg ×4 at 0.0000 0.7500 0.0801
Mg ×4 at 0.5000 0.2469 0.4143
Mg ×2 at 0.5000 0.5000 0.1752
Mg ×2 at 0.5000 0.0000 0.1741
Mn ×2 at 0.0000 0.5000 0.3326
V ×2 at 0.0000 0.0000 0.3288
Volume 162.1 Å³ per formula unit, formation energy 154 kJ/mol